# Relaxed crystal structures (computed, from a machine-learned potential, ±0.05 eV per atom)

### Ba3N2
Space group Ia-3 (No. 206), 80 atoms in the conventional cell
Cell: a = 12.941 Å
Ba ×48 at 0.8604 0.6345 0.5915; neighbours 4 N at 2.70–2.88 Å
N ×24 at 0.0000 0.2500 0.3044; neighbours 6 Ba at 2.70–2.88 Å
N ×8 at 0.5000 0.5000 0.5000; neighbours 6 Ba at 2.77 Å
Volume 135.4 Å³ per formula unit

### CaMg6Mn
Space group Amm2 (No. 38), 16 atoms in the conventional cell
Cell: a = 5.136 Å, b = 6.544 Å, c = 11.370 Å
Ca ×2 at 0.0000 0.5000 0.3302; neighbours 10 Mg at 3.23–3.33 Å, 2 Mn at 3.24 Å
Mg ×4 at 0.0000 0.2594 0.0826; neighbours 2 Mn at 3.13 Å, 8 Mg at 3.15–3.40 Å, 2 Ca at 3.23–3.33 Å
Mg ×2 at 0.0000 0.0000 0.3364; neighbours 10 Mg at 3.17–3.35 Å, 2 Ca at 3.27 Å
Mg ×4 at 0.5000 0.7584 0.4219; neighbours 2 Mn at 3.11–3.45 Å, 8 Mg at 3.15–3.38 Å, 2 Ca at 3.25 Å
Mg ×2 at 0.5000 0.0000 0.1670; neighbours 10 Mg at 3.21–3.30 Å, 2 Mn at 3.27 Å
Mn ×2 at 0.5000 0.5000 0.1571; neighbours 10 Mg at 3.11–3.45 Å, 2 Ca at 3.24 Å
Volume 191.1 Å³ per formula unit, formation energy 0.69 eV per formula unit

### Na
Space group Pm-3m (No. 221), 1 atoms in the conventional cell
Cell: a = 3.387 Å
Na ×1 at 0.5000 0.5000 0.5000; neighbours 6 Na at 3.39 Å
Volume 38.9 Å³ per formula unit, formation energy 0.12 eV per formula unit

### N2SeS2O2
Space group C2/c (No. 15), 28 atoms in the conventional cell
Cell: a = 15.930 Å, b = 4.440 Å, c = 7.117 Å, β = 98.86 °
Se ×4 at 0.0000 0.1196 0.7500; neighbours 2 N at 1.82 Å
S ×8 at 0.1566 0.3379 0.6186; neighbours 1 O at 1.46 Å, 1 N at 1.53 Å
N ×8 at 0.0729 0.4077 0.6889; neighbours 1 S at 1.53 Å, 1 Se at 1.82 Å
O ×8 at 0.1788 0.0213 0.5977; neighbours 1 S at 1.46 Å
Volume 124.3 Å³ per formula unit, formation energy −0.42 eV per formula unit

### Tm2Ni10B5
Space group Pbca (No. 61), 136 atoms in the conventional cell
Cell: a = 8.936 Å, b = 9.409 Å, c = 17.476 Å
Tm ×8 at 0.1240 0.3573 0.7781; neighbours 6 B at 2.69–3.34 Å, 14 Ni at 2.76–3.15 Å, 3 Tm at 3.64–4.57 Å
Tm ×8 at 0.2196 0.3870 0.9801; neighbours 3 B at 2.69–2.84 Å, 15 Ni at 2.75–3.32 Å, 4 Tm at 3.64–4.74 Å
Ni ×8 at 0.1208 0.4637 0.2269; neighbours 3 B at 1.92–2.18 Å, 7 Ni at 2.45–2.77 Å, 3 Tm at 2.76–3.15 Å
Ni ×8 at 0.1267 0.6747 0.7370; neighbours 3 B at 2.01–2.07 Å, 7 Ni at 2.56–2.71 Å, 3 Tm at 2.84–3.07 Å
Ni ×8 at 0.0804 0.3862 0.5150; neighbours 3 B at 1.96–2.05 Å, 7 Ni at 2.43–2.94 Å, 3 Tm at 2.85–3.23 Å
Ni ×8 at 0.1621 0.2831 0.1278; neighbours 3 B at 2.06–2.09 Å, 9 Ni at 2.45–2.78 Å, 2 Tm at 2.81–2.96 Å
Ni ×8 at 0.1782 0.4920 0.6312; neighbours 4 B at 2.04–2.14 Å, 8 Ni at 2.43–2.78 Å, 2 Tm at 2.90–3.02 Å
Ni ×8 at 0.2310 0.3943 0.3655; neighbours 3 B at 2.04–2.12 Å, 7 Ni at 2.53–2.94 Å, 4 Tm at 2.90–3.32 Å
Ni ×8 at 0.0926 0.6489 0.3491; neighbours 3 B at 2.02–2.12 Å, 8 Ni at 2.59–2.85 Å, 3 Tm at 2.82–2.95 Å
Ni ×8 at 0.0419 0.5241 0.0960; neighbours 3 B at 2.02–2.06 Å, 6 Ni at 2.38–2.63 Å, 3 Tm at 2.82–2.88 Å
Ni ×8 at 0.0432 0.7165 0.5987; neighbours 4 B at 2.05–2.08 Å, 7 Ni at 2.44–2.73 Å, 3 Tm at 2.94–3.16 Å
Ni ×8 at 0.0797 0.6669 0.9683; neighbours 2 B at 2.01–2.20 Å, 7 Ni at 2.38–2.78 Å, 3 Tm at 2.75–2.92 Å
B ×8 at 0.9772 0.5614 0.6765; neighbours 1 B at 1.72 Å, 6 Ni at 1.92–2.12 Å, 2 Tm at 2.93–3.03 Å
B ×8 at 0.1665 0.6513 0.1674; neighbours 1 B at 1.91 Å, 6 Ni at 2.04–2.09 Å, 2 Tm at 2.69–2.77 Å
B ×8 at 0.0471 0.6396 0.8447; neighbours 7 Ni at 2.02–2.20 Å, 2 Tm at 2.98–3.34 Å
B ×8 at 0.2118 0.6496 0.0606; neighbours 1 B at 1.91 Å, 6 Ni at 2.01–2.07 Å, 2 Tm at 2.71–2.84 Å
B ×8 at 0.0398 0.4846 0.4181; neighbours 1 B at 1.72 Å, 6 Ni at 1.96–2.14 Å, 1 Tm at 2.69 Å
Volume 183.7 Å³ per formula unit, formation energy −7.74 eV per formula unit

### BaMgHg2
Space group R-3m (No. 166), 12 atoms in the conventional cell
Cell: a = 4.891 Å, c = 16.974 Å
Ba ×3 at 0.0000 0.0000 0.5000; neighbours 8 Hg at 3.52–3.55 Å, 6 Mg at 4.00 Å, 6 Ba at 4.89 Å
Mg ×3 at 0.6667 0.3333 0.3333; neighbours 6 Hg at 2.92 Å, 6 Ba at 4.00 Å
Hg ×6 at 0.3333 0.6667 0.3761; neighbours 3 Mg at 2.92 Å, 3 Hg at 3.17 Å, 4 Ba at 3.52–3.55 Å
Volume 117.2 Å³ per formula unit, formation energy −1.83 eV per formula unit